## Crystal structure (calculated, ±0.05 eV per atom)

MgNiH3
Space group Pm-3m (No. 221), 5 atoms in the conventional cell
Cell: a = 3.320 Å
Mg ×1 at 0.5000 0.5000 0.5000; neighbours 12 H at 2.35 Å
Ni ×1 at 0.0000 0.0000 0.0000; neighbours 6 H at 1.66 Å
H ×3 at 0.0000 0.0000 0.5000; neighbours 2 Ni at 1.66 Å, 4 Mg at 2.35 Å
Volume 36.6 Å³ per formula unit, formation energy -0.71 eV per formula unit

---

## Polymorphs of LiNi2O3 (±0.9 kcal/mol)

A) C2/c, 50.8 Å³ per formula unit, relative energy 0.1 kcal/mol
   Li: 6 O at 2.04–2.18 Å
   Li: 6 O at 2.05–2.21 Å
   Ni: 6 O at 1.89–2.07 Å
   Ni: 6 O at 2.01–2.06 Å
   Ni: 6 O at 2.02–2.04 Å
   O: 4 Ni at 1.89–2.06 Å, 2 Li at 2.08–2.21 Å
   O: 4 Ni at 2.01–2.07 Å, 2 Li at 2.04 Å
   O: 4 Ni at 1.89–2.05 Å, 2 Li at 2.05–2.18 Å
B) C2/c, 51.0 Å³ per formula unit, relative energy 0.0 kcal/mol
   Li: 6 O at 2.03–2.22 Å
   Li: 6 O at 2.02–2.23 Å
   Ni: 6 O at 2.02–2.08 Å
   Ni: 6 O at 2.03–2.13 Å
   Ni: 6 O at 1.88–1.94 Å
   O: 4 Ni at 1.89–2.08 Å, 2 Li at 2.06–2.23 Å
   O: 4 Ni at 1.94–2.13 Å, 2 Li at 2.03–2.06 Å
   O: 4 Ni at 1.88–2.05 Å, 2 Li at 2.02–2.22 Å

---

## Polymorphs of Li3Ni5O8 (±2 kcal/mol)

1) P1, 136.2 Å³ per formula unit, energy above the lowest 0.0 kcal/mol; a = 5.764 Å, b = 5.776 Å, c = 14.428 Å, α = 78.5 °, β = 84.3 °, γ = 60.2 °
   Li: 6 O at 1.99–2.29 Å
   Ni: 6 O at 1.88–2.11 Å
   O: 3 to 4 Ni at 1.88–2.11 Å, 2 to 3 Li at 1.99–2.29 Å
2) P-1, 135.9 Å³ per formula unit, energy above the lowest 1.4 kcal/mol; a = 5.755 Å, b = 5.758 Å, c = 5.765 Å, α = 119.7 °, β = 90.3 °, γ = 119.8 °
   Li: 6 O at 2.00–2.20 Å
   Ni: 6 O at 1.88–2.10 Å
   O: 3 to 4 Ni at 1.88–2.10 Å, 2 to 3 Li at 2.00–2.20 Å
3) R-3, 135.6 Å³ per formula unit, energy above the lowest 0.0 kcal/mol; a = 5.754 Å, c = 14.189 Å
   Li: 6 O at 2.00–2.20 Å
   Ni: 6 O at 1.88–2.09 Å
   O: 3 to 4 Ni at 1.88–2.09 Å, 2 to 3 Li at 2.00–2.20 Å